Relaxed crystal structures (computed, ±0.03 eV/atom)

Hg4SiSe6
Space group Cc (No. 9), 44 atoms in the conventional cell
Cell: a = 12.762 Å, b = 7.380 Å, c = 12.683 Å, β = 109.58 °
Si ×4 at 0.0909 0.7623 0.3965; neighbours 4 Se at 2.24–2.27 Å
Hg ×4 at 0.0267 0.2975 0.3113; neighbours 5 Se at 2.63–3.36 Å
Hg ×4 at 0.6498 0.4533 0.1550; neighbours 4 Se at 2.59–2.76 Å
Hg ×4 at 0.8415 0.3887 0.9598; neighbours 4 Se at 2.62–2.77 Å
Hg ×4 at 0.3255 0.4099 0.1382; neighbours 5 Se at 2.60–3.45 Å
Se ×4 at 0.2152 0.7515 0.7691; neighbours 4 Hg at 2.59–2.78 Å
Se ×4 at 0.5132 0.5060 0.4463; neighbours 1 Si at 2.24 Å, 2 Hg at 2.65–2.79 Å
Se ×4 at 0.7769 0.7487 0.9395; neighbours 1 Si at 2.25 Å, 2 Hg at 2.67–2.77 Å
Se ×4 at 0.0173 0.7201 0.2091; neighbours 1 Si at 2.26 Å, 3 Hg at 2.66–3.36 Å
Se ×4 at 0.8334 0.2611 0.1507; neighbours 4 Hg at 2.60–2.76 Å
Se ×4 at 0.0496 0.5173 0.4839; neighbours 1 Si at 2.27 Å, 3 Hg at 2.66–3.45 Å
Volume 281.4 Å³ per formula unit, formation energy -0.352 eV/atom

---

Tl2HgSiSe4
Space group I-42m (No. 121), 16 atoms in the conventional cell
Cell: a = 7.907 Å, c = 6.680 Å
Tl ×4 at 0.0000 0.5000 0.5000; neighbours 8 Se at 3.27–3.54 Å
Si ×2 at 0.5000 0.5000 0.0000; neighbours 4 Se at 2.30 Å
Hg ×2 at 0.5000 0.5000 0.5000; neighbours 4 Se at 2.68 Å
Se ×8 at 0.3365 0.6635 0.7923; neighbours 1 Si at 2.30 Å, 1 Hg at 2.68 Å, 4 Tl at 3.27–3.54 Å
Volume 208.8 Å³ per formula unit, formation energy -0.446 eV/atom

---

Hg2TeSe
Space group R3m (No. 160), 12 atoms in the conventional cell
Cell: a = 4.439 Å, c = 21.736 Å
Hg ×3 at 0.3333 0.6667 0.6619; neighbours 1 Se at 2.63 Å, 3 Te at 2.76 Å
Hg ×3 at 0.0000 0.0000 0.5045; neighbours 3 Se at 2.68 Å, 1 Te at 2.79 Å
Te ×3 at 0.0000 0.0000 0.3760; neighbours 4 Hg at 2.76–2.79 Å
Se ×3 at 0.3333 0.6667 0.5409; neighbours 4 Hg at 2.63–2.68 Å
Volume 123.6 Å³ per formula unit, formation energy -0.223 eV/atom

---

Tl2HgSe
Space group C2/m (No. 12), 8 atoms in the conventional cell
Cell: a = 7.927 Å, b = 4.595 Å, c = 6.865 Å, β = 112.81 °
Tl ×4 at 0.7551 0.5000 0.2655; neighbours 3 Se at 3.03 Å, 3 Hg at 3.14 Å
Hg ×2 at 0.5000 0.0000 0.0000; neighbours 6 Tl at 3.14 Å
Se ×2 at 0.0000 0.0000 0.5000; neighbours 6 Tl at 3.03 Å
Volume 115.3 Å³ per formula unit, formation energy -0.181 eV/atom

Relaxed crystal structure (±0.03 eV per atom)

### ZnHgSe2
Space group R3m (No. 160), 12 atoms in the conventional cell
Cell: a = 4.142 Å, c = 20.413 Å
Zn ×3 at 0.6667 0.3333 0.8346; neighbours 4 Se at 2.44–2.50 Å
Hg ×3 at 0.0000 0.0000 0.9974; neighbours 4 Se at 2.61 Å
Se ×3 at 0.0000 0.0000 0.8695; neighbours 3 Zn at 2.50 Å, 1 Hg at 2.61 Å
Se ×3 at 0.6667 0.3333 0.7151; neighbours 1 Zn at 2.44 Å, 3 Hg at 2.61 Å
Volume 101.1 Å³ per formula unit, formation energy -2.30 eV per formula unit
Same arrangement of atoms: MgCdTe2, BeZnS2, B2CN, MnVN2